## Mixtures of solids and their lowest-energy products at 0 K (computed, from a machine-learned potential)

2 NiS + Hf -> 2 Ni + HfS2   −3.44 ± 0.17 eV
Ag2S + US3: no products of lower energy found

Re2O7 + 7 Eu ⟶ 2 Re + 7 EuO   -690 ± 7 kcal/mol
ReF7 + NaF: no products of lower energy found
Pr2Se3 + 3 Ba ⟶ 2 Pr + 3 BaSe   -76 ± 7 kcal/mol

UTe3 + EuTe: no products of lower energy found
ThSe2 + EuSe: no products of lower energy found
SnF4 + PrF3: no products of lower energy found
WCl6 + SbCl3: no products of lower energy found
MoO2 + CeO2: no products of lower energy found
Pr2Te3 + Dy ⟶ DyTe + 2 PrTe   -129 ± 20 kJ/mol

AsI3 + SmI3: no products of lower energy found
Y2Te3 + Ni: no products of lower energy found
PmCl3 + GaCl3: no products of lower energy found
YbF3 + XeF4: no products of lower energy found